## Crystal structures (calculated, machine-learned potential, ±0.03 eV/atom)

Ba3Zn6Si4TeO20
Space group C2/m (No. 12), 68 atoms in the conventional cell
Cell: a = 15.888 Å, b = 11.470 Å, c = 5.116 Å, β = 107.25 °
Ba ×4 at 0.7876 0.0000 0.7487; neighbours 10 O at 2.52–3.56 Å
Ba ×2 at 0.5000 0.0000 0.5000; neighbours 12 O at 2.77–3.48 Å
Zn ×4 at 0.5000 0.6551 0.0000; neighbours 6 O at 2.04–2.31 Å
Zn ×8 at 0.6437 0.7200 0.6740; neighbours 4 O at 1.93–1.96 Å
Si ×8 at 0.6493 0.8694 0.1575; neighbours 4 O at 1.60–1.68 Å
Te ×2 at 0.0000 0.0000 0.5000; neighbours 6 O at 1.88–1.93 Å
O ×8 at 0.7501 0.8667 0.1565; neighbours 1 Si at 1.60 Å, 1 Zn at 1.93 Å, 2 Ba at 2.79–3.29 Å
O ×8 at 0.5896 0.7742 0.9496; neighbours 1 Si at 1.62 Å, 2 Zn at 1.96–2.04 Å, 1 Ba at 3.48 Å
O ×8 at 0.6415 0.8642 0.4656; neighbours 1 Si at 1.62 Å, 1 Zn at 1.96 Å, 2 Ba at 2.78–2.81 Å
O ×4 at 0.9299 0.0000 0.1335; neighbours 1 Te at 1.88 Å, 2 Zn at 2.31 Å, 1 Ba at 2.52 Å
O ×8 at 0.5709 0.6173 0.3943; neighbours 1 Te at 1.93 Å, 2 Zn at 1.95–2.04 Å, 1 Ba at 2.89 Å
O ×4 at 0.6085 0.0000 0.0349; neighbours 2 Si at 1.68 Å, 3 Ba at 2.77–3.56 Å
Volume 445.2 Å³ per formula unit, formation energy -2.610 eV/atom

---

Ba4Ti6Si4O25
Space group P1 (No. 1), 39 atoms in the conventional cell
Cell: a = 5.893 Å, b = 9.897 Å, c = 9.938 Å, α = 114.16 °, β = 98.34 °, γ = 98.46 °
Ba ×1 at 0.5947 0.8211 0.0667; neighbours 11 O at 2.62–3.25 Å
Ba ×1 at 0.4026 0.1684 0.9250; neighbours 11 O at 2.59–3.20 Å
Ba ×1 at 0.4154 0.4293 0.6771; neighbours 11 O at 2.66–3.26 Å
Ba ×1 at 0.5995 0.5780 0.3317; neighbours 11 O at 2.59–3.20 Å
Ti ×1 at 0.5151 0.9992 0.5013; neighbours 6 O at 1.83–2.09 Å
Ti ×1 at 0.0163 0.0037 0.5018; neighbours 6 O at 1.87–2.04 Å
Ti ×1 at 0.7224 0.2089 0.3119; neighbours 6 O at 1.74–2.19 Å, 1 Ti at 2.87 Å
Ti ×1 at 0.2372 0.7761 0.6739; neighbours 6 O at 1.80–2.12 Å
Ti ×1 at 0.2204 0.1678 0.2727; neighbours 6 O at 1.74–2.20 Å, 1 Ti at 2.87 Å
Ti ×1 at 0.7665 0.8243 0.7219; neighbours 6 O at 1.78–2.16 Å
Si ×1 at 0.8882 0.2758 0.7796; neighbours 4 O at 1.61–1.63 Å
Si ×1 at 0.1143 0.7269 0.2238; neighbours 4 O at 1.61–1.63 Å
Si ×1 at 0.0021 0.6331 0.8679; neighbours 4 O at 1.60–1.63 Å
Si ×1 at 0.0007 0.3694 0.1352; neighbours 4 O at 1.60–1.63 Å
O ×1 at 0.9300 0.4484 0.7969; neighbours 2 Si at 1.62 Å, 2 Ba at 3.04–3.26 Å
O ×1 at 0.0707 0.5538 0.2066; neighbours 2 Si at 1.62 Å, 2 Ba at 3.12–3.20 Å
O ×1 at 0.0724 0.7110 0.0523; neighbours 2 Si at 1.62 Å, 2 Ba at 3.07–3.17 Å
O ×1 at 0.9298 0.2906 0.9512; neighbours 2 Si at 1.63 Å, 2 Ba at 3.10–3.20 Å
O ×1 at 0.6176 0.1925 0.6947; neighbours 1 Si at 1.61 Å, 1 Ti at 2.01 Å, 2 Ba at 2.84 Å
O ×1 at 0.3852 0.8116 0.3067; neighbours 1 Si at 1.61 Å, 1 Ti at 2.00 Å, 2 Ba at 2.87 Å
O ×1 at 0.9261 0.8108 0.3074; neighbours 1 Si at 1.61 Å, 1 Ti at 2.01 Å, 2 Ba at 2.89–2.91 Å
O ×1 at 0.0779 0.1940 0.6961; neighbours 1 Si at 1.61 Å, 1 Ti at 2.01 Å, 2 Ba at 2.87–2.92 Å
O ×1 at 0.5584 0.9197 0.8234; neighbours 2 Ti at 1.83–2.12 Å, 2 Ba at 2.61–2.95 Å
O ×1 at 0.4411 0.0763 0.1709; neighbours 2 Ti at 1.87–1.90 Å, 2 Ba at 2.66–2.93 Å
O ×1 at 0.4376 0.6707 0.5767; neighbours 2 Ti at 1.81–2.16 Å, 2 Ba at 2.60–2.94 Å
O ×1 at 0.5559 0.3248 0.4184; neighbours 2 Ti at 1.74–2.20 Å, 2 Ba at 2.66–2.95 Å
O ×1 at 0.9381 0.6828 0.5715; neighbours 2 Ti at 1.80–2.09 Å, 1 Ba at 2.59 Å
O ×1 at 0.0644 0.3160 0.4314; neighbours 2 Ti at 2.06–2.10 Å, 1 Ba at 2.67 Å
O ×1 at 0.0613 0.9286 0.8162; neighbours 2 Ti at 1.78–2.12 Å, 1 Ba at 2.59 Å
O ×1 at 0.9340 0.0666 0.1772; neighbours 2 Ti at 1.74–2.19 Å, 1 Ba at 2.62 Å
O ×1 at 0.7473 0.0764 0.4182; neighbours 3 Ti at 1.92–2.04 Å, 1 Ba at 3.25 Å
O ×1 at 0.2561 0.9347 0.5816; neighbours 3 Ti at 1.87–2.12 Å, 1 Ba at 3.14 Å
O ×1 at 0.2503 0.0922 0.4330; neighbours 3 Ti at 1.88–2.09 Å, 1 Ba at 3.11 Å
O ×1 at 0.7424 0.9166 0.5646; neighbours 3 Ti at 1.83–2.11 Å, 1 Ba at 3.09 Å
O ×1 at 0.7696 0.6840 0.8210; neighbours 1 Si at 1.60 Å, 1 Ti at 2.00 Å, 2 Ba at 2.70–2.72 Å
O ×1 at 0.2293 0.3168 0.1862; neighbours 1 Si at 1.60 Å, 1 Ti at 1.99 Å, 2 Ba at 2.81–2.83 Å
O ×1 at 0.2330 0.6761 0.8137; neighbours 1 Si at 1.60 Å, 1 Ti at 2.01 Å, 2 Ba at 2.73 Å
O ×1 at 0.7738 0.3248 0.1932; neighbours 1 Si at 1.60 Å, 1 Ti at 1.98 Å, 2 Ba at 2.75–2.87 Å
O ×1 at 0.5024 0.4985 0.0001; neighbours 4 Ba at 2.93–3.00 Å
Volume 509.4 Å³ per formula unit, formation energy -3.212 eV/atom

---

Ba2TiSi2O8
Space group P4bm (No. 100), 26 atoms in the conventional cell
Cell: a = 8.522 Å, c = 5.168 Å
Ba ×4 at 0.6725 0.1725 0.9909; neighbours 10 O at 2.66–3.35 Å
Ti ×2 at 0.0000 0.0000 0.5350; neighbours 5 O at 1.68–1.97 Å
Si ×4 at 0.8718 0.3718 0.5106; neighbours 4 O at 1.59–1.66 Å
O ×2 at 0.0000 0.0000 0.2090; neighbours 1 Ti at 1.68 Å, 4 Ba at 3.35 Å
O ×8 at 0.2925 0.5769 0.6438; neighbours 1 Si at 1.62 Å, 1 Ti at 1.97 Å, 2 Ba at 2.81–2.96 Å
O ×2 at 0.0000 0.5000 0.6269; neighbours 2 Si at 1.66 Å, 2 Ba at 2.80 Å
O ×4 at 0.1267 0.6267 0.2034; neighbours 1 Si at 1.59 Å, 3 Ba at 2.66–2.80 Å
Volume 187.7 Å³ per formula unit, formation energy -3.391 eV/atom

---

BaVSi2O7
Space group I4/m (No. 87), 44 atoms in the conventional cell
Cell: a = 7.049 Å, c = 11.299 Å
Ba ×4 at 0.5000 0.0000 0.2500; neighbours 16 O at 2.76–3.58 Å
V ×4 at 0.0000 0.0000 0.3388; neighbours 5 O at 1.60–1.95 Å
Si ×8 at 0.2601 0.2903 0.5000; neighbours 4 O at 1.61–1.62 Å
O ×4 at 0.0000 0.0000 0.1971; neighbours 1 V at 1.60 Å, 4 Ba at 3.58 Å
O ×8 at 0.0184 0.2717 0.0000; neighbours 2 Si at 1.62 Å, 2 Ba at 3.25 Å
O ×16 at 0.7125 0.3346 0.1200; neighbours 1 Si at 1.61 Å, 1 V at 1.95 Å, 2 Ba at 2.76–3.16 Å
Volume 140.4 Å³ per formula unit, formation energy -3.125 eV/atom

* * *

## Crystal structure (±3 kJ/mol per atom)

### BaY4Si5O17
Space group P2_1/m (No. 11), 54 atoms in the conventional cell
Cell: a = 5.519 Å, b = 19.680 Å, c = 6.851 Å, β = 106.49 °
Ba ×2 at 0.2585 0.7500 0.1888; neighbours 12 O at 2.67–3.63 Å
Y ×4 at 0.1993 0.5390 0.8819; neighbours 6 O at 2.21–2.33 Å
Y ×4 at 0.8521 0.6584 0.5188; neighbours 6 O at 2.20–2.37 Å
Si ×2 at 0.4347 0.7500 0.7196; neighbours 4 O at 1.62–1.64 Å
Si ×4 at 0.7289 0.6359 0.9937; neighbours 4 O at 1.60–1.68 Å
Si ×4 at 0.3029 0.5609 0.4038; neighbours 4 O at 1.60–1.64 Å
O ×2 at 0.6328 0.7500 0.5854; neighbours 1 Si at 1.62 Å, 2 Y at 2.29 Å, 1 Ba at 2.91 Å
O ×2 at 0.1431 0.7500 0.5818; neighbours 1 Si at 1.62 Å, 2 Y at 2.37 Å, 1 Ba at 2.94 Å
O ×4 at 0.4804 0.6836 0.8706; neighbours 2 Si at 1.64–1.68 Å, 1 Ba at 3.08 Å
O ×4 at 0.8630 0.6740 0.2034; neighbours 1 Si at 1.60 Å, 1 Y at 2.20 Å, 2 Ba at 2.67–3.63 Å
O ×4 at 0.6035 0.5634 0.0197; neighbours 1 Si at 1.62 Å, 2 Y at 2.21–2.30 Å
O ×4 at 0.9200 0.6299 0.8517; neighbours 1 Si at 1.63 Å, 2 Y at 2.27–2.33 Å, 1 Ba at 3.46 Å
O ×4 at 0.4556 0.6287 0.3839; neighbours 1 Si at 1.60 Å, 1 Y at 2.20 Å, 1 Ba at 2.80 Å
O ×4 at 0.1255 0.5341 0.1867; neighbours 1 Si at 1.62 Å, 2 Y at 2.24 Å
O ×2 at 0.5000 0.5000 0.5000; neighbours 2 Si at 1.63 Å
O ×4 at 0.1299 0.5732 0.5589; neighbours 1 Si at 1.64 Å, 2 Y at 2.24 Å
Volume 356.7 Å³ per formula unit, formation energy -9407 kJ/mol